## Polymorphs of TiVO3 (calculated, ±0.8 kcal/mol)

1) R-3, 51.2 Å³ per formula unit, energy above the lowest 0.1 kcal/mol; a = 5.041 Å, c = 13.959 Å
   Ti: 6 O at 1.89–2.08 Å, 1 V at 2.76 Å
   V: 6 O at 2.08 Å, 1 Ti at 2.76 Å
   O: 2 Ti at 1.89–2.08 Å, 2 V at 2.08 Å
2) R3c, 50.8 Å³ per formula unit, energy above the lowest 0.0 kcal/mol; a = 5.027 Å, c = 13.926 Å
   Ti: 6 O at 1.92–2.09 Å, 1 V at 2.74 Å
   V: 6 O at 2.04–2.07 Å, 1 Ti at 2.74 Å
   O: 2 Ti at 1.92–2.09 Å, 2 V at 2.04–2.07 Å
3) P1, 50.6 Å³ per formula unit, energy above the lowest 1.1 kcal/mol; a = 5.012 Å, b = 5.473 Å, c = 7.441 Å, α = 83.0 °, β = 89.9 °, γ = 89.9 °
   Ti: 6 O at 1.89–2.11 Å, 0 to 1 Ti at 2.74 Å, 1 to 2 V at 2.69–2.87 Å
   V: 6 O at 2.00–2.09 Å, 1 V at 2.64–2.88 Å, 0 to 2 Ti at 2.69–2.87 Å
   O: 1 to 3 Ti at 1.89–2.11 Å, 1 to 3 V at 2.00–2.09 Å


## Polymorphs of Tl2Ba2Ca3Cu4O12 (±15 kJ/mol)

a) I4/mmm, 318.5 Å³ per formula unit, energy above the lowest 28.0 kJ/mol; a = 3.868 Å, c = 42.571 Å
   Ba: 8 O at 2.72–2.87 Å
   Ca: 8 O at 2.47–2.51 Å
   Tl: 5 O at 2.07–2.23 Å
   Cu: 4 O at 1.93 Å
   O: 0 to 2 Cu at 1.93 Å, 0 to 4 Ca at 2.47–2.51 Å, 0 to 4 Tl at 2.07–2.23 Å, 0 to 4 Ba at 2.72–2.87 Å
b) I4/mmm, 311.0 Å³ per formula unit, energy above the lowest 0.0 kJ/mol; a = 3.833 Å, c = 42.349 Å
   Ba: 9 O at 2.71–3.04 Å
   Ca: 8 O at 2.46–2.49 Å
   Tl: 6 O at 1.98–2.72 Å
   Cu: 4 O at 1.92 Å
   O: 0 to 2 Cu at 1.92 Å, 0 to 4 Ca at 2.46–2.49 Å, 0 to 4 Ba at 2.71–3.04 Å, 0 to 5 Tl at 1.98–2.72 Å
c) P1, 334.9 Å³ per formula unit, energy above the lowest 546.9 kJ/mol; a = 3.835 Å, b = 3.961 Å, c = 22.093 Å, α = 90.5 °, β = 93.6 °, γ = 90.1 °
   Ba: 6 to 9 O at 2.56–2.90 Å
   Ca: 6 to 8 O at 2.29–2.66 Å
   Tl: 2 to 5 O at 2.09–3.13 Å
   Cu: 2 to 5 O at 1.85–2.34 Å
   O: 0 to 1 O at 1.49 Å, 0 to 2 Cu at 1.85–2.34 Å, 0 to 4 Ca at 2.29–2.66 Å, 0 to 4 Ba at 2.56–2.90 Å, 0 to 4 Tl at 2.09–3.13 Å


## Polymorphs of Tl2Ba2CaCu4O12 (±14 kJ/mol)

a) I4/mmm, 312.3 Å³ per formula unit, relative energy 89.2 kJ/mol; a = 3.718 Å, c = 45.188 Å
   Ba: 8 O at 2.65–2.81 Å
   Ca: 8 O at 2.40 Å
   Tl: 5 O at 2.05–2.20 Å
   Cu: 4 O at 1.89 Å
   O: 0 to 2 Cu at 1.89 Å, 0 to 2 Ca at 2.40 Å, 0 to 4 Tl at 2.05–2.20 Å, 0 to 4 Ba at 2.65–2.81 Å
b) I4/mmm, 301.0 Å³ per formula unit, relative energy 0.0 kJ/mol; a = 3.655 Å, c = 45.066 Å
   Ba: 9 O at 2.65–3.26 Å
   Ca: 8 O at 2.38 Å
   Tl: 6 O at 1.98–2.60 Å
   Cu: 4 O at 1.87 Å
   O: 0 to 2 Cu at 1.87 Å, 0 to 4 Ba at 2.65–3.26 Å, 0 to 2 Ca at 2.38 Å, 0 to 5 Tl at 1.98–2.60 Å


## Polymorphs of Tl2Be2CoO6F8 (±12 kJ/mol)

1) P2_1, 257.9 Å³ per formula unit, relative energy 434.3 kJ/mol; a = 5.422 Å, b = 9.839 Å, c = 9.866 Å, β = 101.5 °
   Be: 4 F at 1.53–1.58 Å
   Tl: 2 to 3 O at 2.10–2.81 Å, 4 F at 2.11–2.20 Å
   Co: 6 O at 1.75–1.89 Å
   O: 1 Co at 1.75–1.89 Å, 0 to 1 Tl at 2.10–2.81 Å
   F: 1 Be at 1.53–1.58 Å, 1 Tl at 2.11–2.20 Å
2) P2_1/c, 255.4 Å³ per formula unit, relative energy 0.0 kJ/mol; a = 5.359 Å, b = 9.485 Å, c = 10.414 Å, β = 105.2 °
   Be: 4 F at 1.53–1.56 Å
   Tl: 1 O at 2.01 Å, 4 F at 2.09–2.25 Å
   Co: 6 O at 1.78–1.91 Å
   O: 0 to 1 O at 1.29 Å, 1 Co at 1.78–1.91 Å, 0 to 1 Tl at 2.01 Å
   F: 1 Be at 1.53–1.56 Å, 1 Tl at 2.09–2.25 Å


## Polymorphs of Tl2Cl3 (±7 meV/atom)

a) R3m, 145.7 Å³ per formula unit, energy above the lowest 269 meV/atom
   Tl: 6 Cl at 2.76–3.46 Å
   Cl: 3 to 6 Tl at 2.76–3.46 Å

b) Pnma, 141.2 Å³ per formula unit, energy above the lowest 0 meV/atom
   Tl: 6 to 9 Cl at 2.50–3.55 Å
   Cl: 3 to 6 Tl at 2.50–3.55 Å


## Polymorphs of Tl2Co3NiSe4 (±1.5 kcal/mol)

A) C222, 197.6 Å³ per formula unit, energy above the lowest 0.4 kcal/mol; a = 5.390 Å, b = 13.607 Å, c = 5.389 Å
   Tl (0.750, 0.250, 0.250): 8 Se at 3.34–3.36 Å
   Co (0.500, 0.000, 0.500): 4 Se at 2.36 Å
   Co (0.000, 0.500, 0.000): 4 Se at 2.37 Å
   Co (0.000, 0.000, 0.500): 4 Se at 2.37 Å
   Ni (0.500, 0.500, 0.000): 4 Se at 2.38 Å
   Se (0.748, 0.104, 0.748): 3 Co at 2.36 Å, 1 Ni at 2.38 Å, 4 Tl at 3.34–3.36 Å
B) P-4m2, 197.3 Å³ per formula unit, energy above the lowest 0.0 kcal/mol; a = 3.808 Å, c = 13.607 Å
   Tl (0.500, 0.000, 0.255): 8 Se at 3.30–3.40 Å
   Co (0.000, 0.000, 0.000): 4 Se at 2.35 Å
   Co (0.000, 0.000, 0.500): 4 Se at 2.38 Å
   Co (0.500, 0.500, 0.000): 4 Se at 2.35 Å
   Ni (0.500, 0.500, 0.500): 4 Se at 2.38 Å
   Se (0.000, 0.500, 0.395): 2 Ni at 2.38 Å, 2 Co at 2.38 Å, 4 Tl at 3.30 Å
   Se (0.500, 0.000, 0.898): 4 Co at 2.35 Å, 4 Tl at 3.40 Å